Crystal structures (computed, machine-learned potential, ±0.7 kcal/mol per atom)

### Na2Al2In2SiS5O24
Space group P1 (No. 1), 108 atoms in the conventional cell
Cell: a = 8.259 Å, b = 8.281 Å, c = 22.522 Å, α = 90.56 °, β = 90.05 °, γ = 119.83 °
Na: neighbours 5 to 7 O at 2.21–3.04 Å
Al: neighbours 6 O at 1.71–2.33 Å
In: neighbours 6 O at 1.96–2.42 Å
Si: neighbours 4 O at 1.59–1.64 Å
S: neighbours 4 O at 1.43–1.49 Å
O: neighbours 0 to 1 Si at 1.59–1.64 Å, 0 to 1 In at 1.96–2.42 Å, 0 to 1 Na at 2.21–3.04 Å, 0 to 1 S at 1.43–1.49 Å, 0 to 1 Al at 1.71–2.33 Å
Volume 445.4 Å³ per formula unit, formation energy -1730 kcal/mol

---

### Na2Al4In4SiS11O48
Space group P1 (No. 1), 210 atoms in the conventional cell
Cell: a = 8.229 Å, b = 14.182 Å, c = 22.230 Å, α = 89.88 °, β = 89.79 °, γ = 89.87 °
Na: neighbours 5 to 7 O at 2.23–3.01 Å
Al: neighbours 6 O at 1.71–1.98 Å
In: neighbours 6 to 7 O at 1.96–2.96 Å
Si: neighbours 4 O at 1.59–1.63 Å
S: neighbours 4 O at 1.44–1.50 Å
O: neighbours 0 to 1 S at 1.44–1.50 Å, 0 to 1 Al at 1.71–1.98 Å, 0 to 2 In at 1.96–2.96 Å, 0 to 1 Na at 2.23–3.01 Å, 0 to 1 Si at 1.59–1.63 Å
Volume 864.8 Å³ per formula unit, formation energy -3233 kcal/mol

---

### Na14Al4In4Si7S5O48
Space group P1 (No. 1), 246 atoms in the conventional cell
Cell: a = 8.782 Å, b = 15.293 Å, c = 21.619 Å, α = 90.04 °, β = 90.20 °, γ = 90.26 °
Na: neighbours 6 to 8 O at 2.19–3.04 Å
Al: neighbours 5 to 6 O at 1.77–2.33 Å
In: neighbours 6 O at 2.00–2.45 Å
Si: neighbours 4 O at 1.60–1.67 Å
S: neighbours 4 O at 1.45–1.49 Å
O: neighbours 0 to 1 Si at 1.60–1.67 Å, 0 to 1 Al at 1.77–2.33 Å, 0 to 4 Na at 2.19–3.04 Å, 0 to 1 S at 1.45–1.49 Å, 0 to 1 In at 2.00–2.45 Å
Volume 967.8 Å³ per formula unit, formation energy -4595 kcal/mol